Lowest-energy products of mixtures of solids, 0 K (calculated, machine-learned potential)

HfBr4 + Bi: no products of lower energy found
FeF3 + Sc ⟶ Fe + ScF3   -157 ± 2 kcal/mol
2 PuSe2 + Pm2Se3 ⟶ 2 PmSe2 + Pu2Se3   -3 ± 8 kcal/mol
ZnF2 + Cu: no products of lower energy found

---

BiI3 + CdI2: no products of lower energy found
3 CoI2 + 2 Ga = 3 Co + 2 GaI3   -45 ± 5 kcal/mol

---

WCl4 + Au: no products of lower energy found
TlCl3 + BiCl3: no products of lower energy found
3 CeF4 + 4 La ⟶ 3 Ce + 4 LaF3   -283 ± 9 kcal/mol